Crystal structures of CeP (calculated, machine-learned potential, ±7 meV/atom)

A) Pm-3m, 44.5 Å³ per formula unit, energy above the lowest 400 meV/atom; a = 3.543 Å
   Ce (0.000, 0.000, 0.000): 8 P at 3.07 Å, 18 Ce at 3.54–5.01 Å
   P (0.500, 0.500, 0.500): 8 Ce at 3.07 Å
B) Fm-3m, 51.5 Å³ per formula unit, energy above the lowest 0 meV/atom; a = 5.905 Å
   Ce (0.000, 0.000, 0.500): 6 P at 2.95 Å, 12 Ce at 4.18 Å
   P (0.000, 0.500, 0.500): 6 Ce at 2.95 Å

---

Crystal structures of CeP5O14 (±13 kJ/mol)

1) P2_1/c, 257.0 Å³ per formula unit, relative energy 0.0 kJ/mol
   Ce: 8 O at 2.42–2.52 Å
   P: 4 O at 1.46–1.62 Å
   O: 1 to 2 P at 1.46–1.62 Å, 0 to 1 Ce at 2.42–2.52 Å
2) P1, 267.8 Å³ per formula unit, relative energy 18.7 kJ/mol
   Ce: 8 O at 2.38–2.56 Å
   P: 4 O at 1.46–1.64 Å
   O: 1 to 2 P at 1.46–1.64 Å, 0 to 1 Ce at 2.38–2.56 Å
3) Pmna, 259.6 Å³ per formula unit, relative energy 1.6 kJ/mol
   Ce: 8 O at 2.42–2.52 Å
   P: 4 O at 1.46–1.61 Å
   O: 1 to 2 P at 1.46–1.61 Å, 0 to 1 Ce at 2.42–2.52 Å

---

Crystal structures of CePdAl (±7 meV/atom)

a) Pmmn, 61.6 Å³ per formula unit, relative energy 4 meV/atom; a = 4.201 Å, b = 28.624 Å, c = 7.170 Å
   Ce: 6 Pd at 2.87–4.14 Å, 6 Al at 3.22–3.41 Å, 6 Ce at 3.50–4.20 Å
   Al: 4 Pd at 2.58–2.88 Å, 1 to 3 Al at 2.85–2.90 Å, 5 to 7 Ce at 3.22–3.41 Å
   Pd: 3 to 6 Al at 2.58–2.88 Å, 6 Ce at 2.87–4.14 Å
b) P-62m, 62.1 Å³ per formula unit, relative energy 0 meV/atom; a = 7.200 Å, c = 4.147 Å
   Ce: 6 Pd at 2.99–4.16 Å, 6 Al at 3.25–3.35 Å, 6 Ce at 3.73–4.15 Å
   Al: 4 Pd at 2.65–2.84 Å, 2 Al at 2.87 Å, 6 Ce at 3.25–3.35 Å
   Pd: 3 to 6 Al at 2.65–2.84 Å, 6 Ce at 2.99–4.16 Å

---

Crystal structures of CePdAs

1) P6_3/mmc, 63.7 Å³ per formula unit, relative energy 0 meV/atom
   Ce: 6 As at 3.18 Å, 6 Pd at 3.18 Å, 8 Ce at 3.89–4.35 Å
   As: 3 Pd at 2.51 Å, 6 Ce at 3.18 Å
   Pd: 3 As at 2.51 Å, 6 Ce at 3.18 Å

2) P6/mmm, 65.4 Å³ per formula unit, relative energy 568 meV/atom
   Ce: 6 Pd at 3.18 Å, 6 As at 3.21 Å, 8 Ce at 3.70–4.48 Å
   As: 3 As at 2.59 Å, 6 Ce at 3.21 Å
   Pd: 3 Pd at 2.59 Å, 6 Ce at 3.18 Å